Solid-state reactions, energies at 0 K (calculated)

Y2O3 + 2 NdI3 → 2 YI3 + Nd2O3   42 ± 20 kJ/mol
MgBr2 + ZnCl2 → MgCl2 + ZnBr2   -32 ± 4 kJ/mol
Sc2Te3 + 2 NdCl3 → 2 ScCl3 + Nd2Te3   32 ± 40 kJ/mol
2 CsI + Ag2Te → Cs2Te + 2 AgI   250 ± 20 kJ/mol

* * *

Mixtures of solids and their lowest-energy products at 0 K

Y2O3 + Ta: no products of lower energy found
NaI + CaI2: no products of lower energy found
ThCl4 + Hg: no products of lower energy found
LuBr3 + Pr = Lu + PrBr3   -80 ± 10 kJ/mol
Bi2O3 + 2 BaO = Ba2Bi2O5   -145 ± 14 kJ/mol
ThSe2 + Dy2Se3: no products of lower energy found

* * *

Median bond lengths in relaxed crystals

| bond | neighbours | average length, median (Å) | average length, middle 80% (Å) | crystals | example |
| --- | --- | --- | --- | --- | --- |
| Y–O | 3 | 2.21 | 2.16–2.22 | 4 | NaBaY2P2O8 |
| Y–O | 4 | 2.16 | 2.13–2.25 | 33 | Sr2Co2Y2O7 |
| Y–O | 5 | 2.23 | 2.17–2.29 | 31 | Mg4YSi4O12 |
| Y–O | 6 | 2.24 | 2.19–2.29 | 906 | NaYGaPS2O12 |
| Y–O | 7 | 2.34 | 2.30–2.38 | 273 | Ce2Y2O7 |
| Y–O | 8 | 2.38 | 2.34–2.43 | 508 | BaCoYMnO5 |
| Y–O | 9 | 2.42 | 2.37–2.44 | 30 | YN3O14 |
| Y–O | 10 | 2.46 | 2.43–2.53 | 6 | Li3YN6O18 |
| Y–O | 12 | 2.60 | 2.51–2.80 | 27 | Cu3Ni4YO12 |